## Cr2Zr2F3 polymorphs (calculated, from a machine-learned potential, ±5 kJ/mol)

A) P1, 101.1 Å³ per formula unit, energy above the lowest 0.0 kJ/mol; a = 4.234 Å, b = 6.570 Å, c = 7.303 Å, α = 85.2 °, β = 87.8 °, γ = 89.9 °
   Zr: 1 to 6 F at 2.17–2.48 Å
   Cr: 0 to 2 F at 2.00–2.30 Å, 1 to 2 Cr at 1.98–2.60 Å
   F: 2 to 3 Zr at 2.17–2.48 Å, 0 to 2 Cr at 2.00–2.30 Å
B) P1, 105.2 Å³ per formula unit, energy above the lowest 83.5 kJ/mol; a = 5.873 Å, b = 6.080 Å, c = 6.319 Å, α = 98.7 °, β = 102.2 °, γ = 102.9 °
   Zr: 2 to 4 F at 2.08–2.26 Å
   Cr: 0 to 3 F at 1.97–2.28 Å, 0 to 1 Cr at 2.02 Å
   F: 1 to 3 Zr at 2.08–2.26 Å, 0 to 2 Cr at 1.97–2.28 Å
C) Cm, 106.3 Å³ per formula unit, energy above the lowest 246.7 kJ/mol; a = 8.002 Å, b = 10.388 Å, c = 5.328 Å, β = 106.3 °
   Zr: 2 to 4 F at 2.12–2.32 Å
   Cr: 1 to 2 F at 2.02–2.28 Å, 0 to 1 Cr at 2.31 Å
   F: 1 Cr at 2.02–2.28 Å, 2 Zr at 2.12–2.32 Å
D) P1, 105.5 Å³ per formula unit, energy above the lowest 94.0 kJ/mol; a = 5.731 Å, b = 5.993 Å, c = 6.352 Å, α = 92.6 °, β = 103.8 °, γ = 93.5 °
   Zr: 2 to 3 F at 2.02–2.26 Å
   Cr: 0 to 2 F at 1.92–2.02 Å, 0 to 2 Cr at 2.13–2.36 Å
   F: 1 to 3 Zr at 2.02–2.26 Å, 0 to 2 Cr at 1.92–2.02 Å

---

## ZrCr2 polymorphs (±0.5 kcal/mol)

A) Fd-3m, 46.2 Å³ per formula unit, energy above the lowest 0.0 kcal/mol; a = 7.178 Å; origin choice 2
   Zr (0.125, 0.625, 0.625): 12 Cr at 2.98 Å, 4 Zr at 3.11 Å
   Cr (0.750, 0.000, 0.250): 6 Cr at 2.54 Å, 6 Zr at 2.98 Å
B) P6_3/mmc, 46.3 Å³ per formula unit, energy above the lowest 0.6 kcal/mol; a = 5.081 Å, c = 16.553 Å
   Zr (0.333, 0.667, 0.844): 12 Cr at 2.97 Å, 4 Zr at 3.10 Å
   Zr (0.000, 0.000, 0.094): 12 Cr at 2.96–2.98 Å, 4 Zr at 3.11–3.12 Å
   Cr (0.500, 0.000, 0.000): 6 Cr at 2.52–2.54 Å, 6 Zr at 2.97 Å
   Cr (0.835, 0.165, 0.750): 6 Cr at 2.51–2.57 Å, 6 Zr at 2.96–2.98 Å
   Cr (0.667, 0.333, 0.876): 6 Cr at 2.52–2.56 Å, 6 Zr at 2.97 Å
C) P6_3/mmc, 46.3 Å³ per formula unit, energy above the lowest 1.3 kcal/mol; a = 5.088 Å, c = 8.260 Å
   Zr (0.333, 0.667, 0.061): 12 Cr at 2.95–2.98 Å, 4 Zr at 3.11 Å
   Cr (0.000, 0.000, 0.000): 6 Cr at 2.54 Å, 6 Zr at 2.98 Å
   Cr (0.831, 0.663, 0.250): 6 Cr at 2.51–2.57 Å, 6 Zr at 2.95–2.98 Å

---

## ZrCrCo polymorphs (±1.9 kJ/mol)

1) Amm2, 43.7 Å³ per formula unit, energy above the lowest 0.9 kJ/mol; a = 7.958 Å, b = 4.997 Å, c = 8.793 Å
   Zr (0.817, 0.000, 0.666): 7 Co at 2.89–2.93 Å, 5 Cr at 2.90–2.99 Å, 4 Zr at 2.92–3.08 Å
   Zr (0.693, 0.500, 0.834): 5 Co at 2.83–2.93 Å, 7 Cr at 2.94–2.97 Å, 4 Zr at 3.07 Å
   Cr (0.500, 0.752, 0.584): 2 Co at 2.48–2.58 Å, 4 Cr at 2.48–2.52 Å, 6 Zr at 2.90–2.96 Å
   Cr (0.247, 0.500, 0.501): 4 Co at 2.45–2.52 Å, 2 Cr at 2.49 Å, 6 Zr at 2.93–2.99 Å
   Co (0.000, 0.500, 0.669): 2 Cr at 2.46 Å, 4 Co at 2.50–2.55 Å, 6 Zr at 2.84–2.89 Å
   Co (0.000, 0.748, 0.916): 2 Cr at 2.45 Å, 4 Co at 2.48–2.55 Å, 6 Zr at 2.83–2.93 Å
   Co (0.500, 0.000, 0.828): 6 Cr at 2.48–2.58 Å, 6 Zr at 2.90–2.93 Å
2) Amm2, 43.6 Å³ per formula unit, energy above the lowest 0.0 kJ/mol; a = 8.295 Å, b = 5.000 Å, c = 8.415 Å
   Zr (0.183, 0.000, 0.670): 7 Co at 2.82–2.94 Å, 5 Cr at 2.93–2.98 Å, 4 Zr at 2.99–3.05 Å
   Zr (0.309, 0.000, 0.336): 5 Co at 2.84–2.92 Å, 7 Cr at 2.91–2.96 Å, 4 Zr at 2.99–3.17 Å
   Cr (0.000, 0.000, 0.159): 6 Co at 2.41–2.46 Å, 6 Zr at 2.93–2.96 Å
   Cr (0.500, 0.754, 0.587): 4 Cr at 2.40–2.54 Å, 2 Co at 2.57 Å, 6 Zr at 2.91–2.98 Å
   Cr (0.500, 0.000, 0.831): 4 Cr at 2.40–2.50 Å, 2 Co at 2.57 Å, 6 Zr at 2.96 Å
   Co (0.244, 0.000, 0.004): 4 Cr at 2.41–2.57 Å, 2 Co at 2.52 Å, 6 Zr at 2.84–2.92 Å
   Co (0.000, 0.247, 0.408): 2 Cr at 2.43–2.46 Å, 4 Co at 2.47–2.53 Å, 6 Zr at 2.82–2.94 Å

---

## Crystal structure (±0.03 eV per atom)

### Cs4Zr3Se14
Space group C2/c (No. 15), 84 atoms in the conventional cell
Cell: a = 22.582 Å, b = 8.808 Å, c = 14.179 Å, β = 111.25 °
Cs ×8 at 0.7960 0.1764 0.8911; neighbours 10 Se at 3.50–3.97 Å
Cs ×8 at 0.5621 0.2440 0.6527; neighbours 11 Se at 3.57–4.69 Å
Zr ×8 at 0.6676 0.7473 0.9148; neighbours 7 Se at 2.55–2.86 Å
Zr ×4 at 0.5000 0.7398 0.7500; neighbours 8 Se at 2.69–2.82 Å
Se ×8 at 0.9184 0.0151 0.6295; neighbours 1 Se at 2.37 Å, 2 Zr at 2.73–2.82 Å, 4 Cs at 3.80–4.69 Å
Se ×8 at 0.8250 0.9814 0.6662; neighbours 1 Se at 2.37 Å, 1 Zr at 2.64 Å, 4 Cs at 3.57–3.97 Å
Se ×8 at 0.7815 0.7811 0.8933; neighbours 2 Zr at 2.55–2.71 Å, 3 Cs at 3.50–3.88 Å
Se ×8 at 0.6478 0.0525 0.8959; neighbours 1 Se at 2.37 Å, 1 Zr at 2.72 Å, 3 Cs at 3.54–3.70 Å
Se ×8 at 0.6005 0.8483 0.7121; neighbours 1 Se at 2.38 Å, 2 Zr at 2.69–2.86 Å, 2 Cs at 3.52–3.62 Å
Se ×8 at 0.5409 0.6543 0.6008; neighbours 1 Se at 2.38 Å, 1 Zr at 2.70 Å, 3 Cs at 3.62–3.68 Å
Se ×8 at 0.5649 0.9139 0.9214; neighbours 1 Se at 2.37 Å, 2 Zr at 2.78–2.80 Å, 2 Cs at 3.58–3.95 Å
Volume 657.1 Å³ per formula unit, formation energy -25.62 eV per formula unit

---

## Crystal structures (±1.2 kcal/mol per atom)

### Cs2MnZrP3O12
Space group P2_12_12_1 (No. 19), 76 atoms in the conventional cell
Cell: a = 10.067 Å, b = 10.101 Å, c = 10.285 Å
Cs ×4 at 0.3182 0.8178 0.8188; neighbours 15 O at 2.93–3.70 Å
Cs ×4 at 0.5342 0.0371 0.0508; neighbours 15 O at 2.95–3.75 Å
Zr ×4 at 0.8351 0.3377 0.3349; neighbours 6 O at 2.04–2.10 Å
Mn ×4 at 0.1127 0.6041 0.5951; neighbours 6 O at 1.89–2.27 Å
P ×4 at 0.8679 0.0147 0.2165; neighbours 4 O at 1.51–1.55 Å
P ×4 at 0.6976 0.3675 0.0216; neighbours 4 O at 1.52–1.55 Å
P ×4 at 0.5211 0.1968 0.3744; neighbours 4 O at 1.50–1.55 Å
O ×4 at 0.9442 0.2814 0.4970; neighbours 1 P at 1.55 Å, 1 Zr at 2.08 Å, 3 Cs at 3.18–3.27 Å
O ×4 at 0.9978 0.4417 0.2634; neighbours 1 P at 1.55 Å, 1 Zr at 2.08 Å, 3 Cs at 3.14–3.26 Å
O ×4 at 0.7770 0.5041 0.4429; neighbours 1 P at 1.55 Å, 1 Zr at 2.10 Å, 3 Cs at 3.15–3.26 Å
O ×4 at 0.8907 0.1597 0.2575; neighbours 1 P at 1.54 Å, 1 Zr at 2.04 Å, 2 Cs at 3.01–3.69 Å
O ×4 at 0.7415 0.3919 0.1628; neighbours 1 P at 1.54 Å, 1 Zr at 2.08 Å, 2 Cs at 3.04–3.75 Å
O ×4 at 0.6626 0.2499 0.3974; neighbours 1 P at 1.54 Å, 1 Zr at 2.05 Å, 2 Cs at 3.00–3.55 Å
O ×4 at 0.7310 0.0501 0.8094; neighbours 1 P at 1.53 Å, 1 Mn at 1.93 Å, 3 Cs at 3.05–3.67 Å
O ×4 at 0.2829 0.2408 0.0383; neighbours 1 P at 1.52 Å, 1 Mn at 1.97 Å, 3 Cs at 3.12–3.48 Å
O ×4 at 0.5459 0.7700 0.2346; neighbours 1 P at 1.50 Å, 1 Mn at 2.27 Å, 3 Cs at 2.93–3.33 Å
O ×4 at 0.8241 0.0039 0.0768; neighbours 1 P at 1.51 Å, 1 Mn at 2.13 Å, 2 Cs at 2.95–3.42 Å
O ×4 at 0.5499 0.3314 0.0131; neighbours 1 P at 1.53 Å, 1 Mn at 1.95 Å, 2 Cs at 3.00–3.67 Å
O ×4 at 0.5228 0.0474 0.3429; neighbours 1 P at 1.54 Å, 1 Mn at 1.89 Å, 2 Cs at 3.01–3.70 Å
Volume 261.5 Å³ per formula unit, formation energy -1213 kcal/mol

### BeTi3
Space group P6_3/mmc (No. 194), 8 atoms in the conventional cell
Cell: a = 5.590 Å, c = 4.477 Å
Ti ×6 at 0.3476 0.1738 0.7500; neighbours 12 Ti at 2.68–3.87 Å, 4 Be at 2.72–2.80 Å
Be ×2 at 0.6667 0.3333 0.2500; neighbours 12 Ti at 2.72–2.80 Å
Volume 60.6 Å³ per formula unit, formation energy 3 kcal/mol

---

## CsMg14Zr polymorphs (±2 kcal/mol)

a) Amm2, 395.1 Å³ per formula unit, energy above the lowest 11.2 kcal/mol
   Cs: 14 Mg at 3.15–4.38 Å, 3 Zr at 3.29–5.18 Å
   Mg: 6 to 12 Mg at 3.01–3.49 Å, 0 to 2 Zr at 3.10–3.48 Å, 0 to 2 Cs at 3.15–4.38 Å
   Zr: 10 Mg at 3.10–3.48 Å, 3 Cs at 3.29–5.18 Å
b) P-6m2, 398.1 Å³ per formula unit, energy above the lowest 0.0 kcal/mol
   Cs: 18 Mg at 3.30–4.59 Å
   Mg: 10 to 12 Mg at 3.08–3.41 Å, 0 to 2 Zr at 3.10–3.30 Å, 0 to 3 Cs at 3.30–4.59 Å
   Zr: 12 Mg at 3.10–3.30 Å

---

## Mg6ZrCu polymorphs (±1.2 kcal/mol)

1) Amm2, 165.5 Å³ per formula unit, energy above the lowest 1.7 kcal/mol
   Mg: 1 Cu at 2.85 Å, 8 Mg at 2.96–3.21 Å, 2 Zr at 3.21–3.26 Å
   Mg: 2 Cu at 2.94 Å, 8 Mg at 2.95–3.52 Å, 2 Zr at 3.07 Å
   Mg: 2 Zr at 2.98 Å, 10 Mg at 3.00–3.27 Å
   Mg: 10 Mg at 2.96–3.52 Å, 2 Cu at 3.03 Å
   Zr: 10 Mg at 2.98–3.26 Å, 2 Cu at 3.01 Å
   Cu: 8 Mg at 2.85–3.03 Å, 2 Zr at 3.01 Å

2) Amm2, 165.5 Å³ per formula unit, energy above the lowest 0.0 kcal/mol
   Mg: 8 Mg at 2.98–3.28 Å, 2 Zr at 3.05–3.31 Å, 2 Cu at 3.08 Å
   Mg: 10 Mg at 3.00–3.28 Å, 2 Zr at 3.05 Å
   Mg: 8 Mg at 2.96–3.23 Å, 2 Cu at 3.09–3.26 Å, 2 Zr at 3.10 Å
   Mg: 10 Mg at 3.00–3.23 Å, 2 Cu at 3.04 Å
   Zr: 2 Cu at 2.86 Å, 10 Mg at 3.05–3.31 Å
   Cu: 2 Zr at 2.86 Å, 10 Mg at 3.04–3.26 Å

---

## Mg14ZrCu polymorphs (±2 kcal/mol)

a) P-6m2, 345.3 Å³ per formula unit, energy above the lowest 0.0 kcal/mol
   Mg: 10 to 12 Mg at 3.03–3.29 Å, 0 to 2 Zr at 3.11–3.16 Å, 0 to 2 Cu at 2.99–3.16 Å
   Zr: 12 Mg at 3.11–3.16 Å
   Cu: 12 Mg at 2.99–3.16 Å

b) Amm2, 345.7 Å³ per formula unit, energy above the lowest 1.5 kcal/mol
   Mg: 8 to 12 Mg at 2.95–3.35 Å, 0 to 1 Cu at 2.87–2.98 Å, 0 to 2 Zr at 3.03–3.20 Å
   Zr: 10 Mg at 3.03–3.20 Å, 2 Cu at 3.12 Å
   Cu: 8 Mg at 2.87–2.98 Å, 2 Zr at 3.12 Å

---

## ZrCu polymorphs (±1.3 kJ/mol)

A) Pm-3m, 34.3 Å³ per formula unit, relative energy 3.9 kJ/mol
   Zr: 8 Cu at 2.81 Å, 6 Zr at 3.25 Å
   Cu: 8 Zr at 2.81 Å, 6 Cu at 3.25 Å
B) Cm, 34.5 Å³ per formula unit, relative energy 0.0 kJ/mol
   Zr: 7 Cu at 2.68–3.01 Å, 10 Zr at 3.15–4.12 Å
   Zr: 8 Cu at 2.68–3.79 Å, 10 Zr at 3.21–4.12 Å
   Zr: 7 Cu at 2.72–2.89 Å, 9 Zr at 3.15–3.93 Å
   Cu: 3 Cu at 2.59–2.67 Å, 8 Zr at 2.72–3.79 Å
   Cu: 3 Cu at 2.53–2.67 Å, 7 Zr at 2.68–3.01 Å
   Cu: 4 Cu at 2.53–3.26 Å, 7 Zr at 2.68–2.89 Å
C) Cmcm, 34.6 Å³ per formula unit, relative energy 1.1 kJ/mol
   Zr: 7 Cu at 2.75–2.90 Å, 10 Zr at 3.21–4.11 Å
   Cu: 4 Cu at 2.52–3.21 Å, 7 Zr at 2.75–2.90 Å

---

## CuZrF6 polymorphs (±1.2 kcal/mol)

a) P-1, 114.6 Å³ per formula unit, energy above the lowest 0.0 kcal/mol; a = 5.239 Å, b = 5.312 Å, c = 5.509 Å, α = 62.1 °, β = 89.9 °, γ = 61.8 °
   Zr (0.500, 0.000, 0.500): 6 F at 1.98–2.02 Å
   Cu (0.000, 0.000, 0.000): 6 F at 1.93–2.18 Å
   F (0.374, 0.478, 0.262): 1 Zr at 1.98 Å, 1 Cu at 2.18 Å
   F (0.852, 0.901, 0.757): 1 Cu at 1.93 Å, 1 Zr at 2.02 Å
   F (0.760, 0.894, 0.248): 1 Cu at 1.93 Å, 1 Zr at 2.02 Å

b) I4/mmm, 128.3 Å³ per formula unit, energy above the lowest 1.6 kcal/mol; a = 5.728 Å, c = 7.824 Å
   Zr (0.000, 0.000, 0.000): 6 F at 1.99–2.02 Å
   Cu (0.500, 0.500, 0.000): 6 F at 1.89–2.06 Å
   F (0.254, 0.746, 0.500): 1 Zr at 1.99 Å, 1 Cu at 2.06 Å
   F (0.000, 0.000, 0.258): 1 Cu at 1.89 Å, 1 Zr at 2.02 Å

c) P-1, 113.8 Å³ per formula unit, energy above the lowest 0.0 kcal/mol; a = 5.221 Å, b = 5.280 Å, c = 5.507 Å, α = 62.4 °, β = 89.8 °, γ = 61.7 °
   Zr (0.500, 0.000, 0.500): 6 F at 1.98–2.02 Å
   Cu (0.000, 0.000, 0.000): 6 F at 1.93–2.18 Å
   F (0.761, 0.890, 0.249): 1 Cu at 1.93 Å, 1 Zr at 2.02 Å
   F (0.622, 0.522, 0.737): 1 Zr at 1.98 Å, 1 Cu at 2.18 Å
   F (0.855, 0.898, 0.757): 1 Cu at 1.93 Å, 1 Zr at 2.02 Å